# Relaxed crystal structure (computed, from a machine-learned potential, ±0.03 eV/atom)

CdCu3GaSe4
Space group P-43m (No. 215), 9 atoms in the conventional cell
Cell: a = 5.808 Å
Cd ×1 at 0.5000 0.5000 0.5000; neighbours 4 Se at 2.61 Å
Ga ×1 at 0.0000 0.0000 0.0000; neighbours 4 Se at 2.42 Å
Cu ×3 at 0.0000 0.5000 0.0000; neighbours 4 Se at 2.48 Å
Se ×4 at 0.2403 0.2403 0.2403; neighbours 1 Ga at 2.42 Å, 3 Cu at 2.48 Å, 1 Cd at 2.61 Å
Volume 195.9 Å³ per formula unit, formation energy -0.309 eV/atom

* * *

# Relaxed crystal structures (±0.7 kcal/mol per atom)

### Cd2CuGaSe4
Space group I-42m (No. 121), 16 atoms in the conventional cell
Cell: a = 5.814 Å, c = 11.652 Å
Cd ×4 at 0.0000 0.5000 0.7500; neighbours 4 Se at 2.61 Å
Ga ×2 at 0.5000 0.5000 0.5000; neighbours 4 Se at 2.42 Å
Cu ×2 at 0.5000 0.5000 0.0000; neighbours 4 Se at 2.45 Å
Se ×8 at 0.2475 0.2475 0.8882; neighbours 1 Ga at 2.42 Å, 1 Cu at 2.45 Å, 2 Cd at 2.61 Å
Volume 196.9 Å³ per formula unit, formation energy -126 kcal/mol
Same arrangement of atoms: In4GeSb2Te, MnAg2SnTe4, MnAg2GeTe4, Fe2AgGaTe4

---

### CuCd2GaTe4
Space group I-42m (No. 121), 16 atoms in the conventional cell
Cell: a = 6.222 Å, c = 12.504 Å
Cd ×4 at 0.0000 0.5000 0.7500; neighbours 4 Te at 2.78 Å
Ga ×2 at 0.5000 0.5000 0.0000; neighbours 4 Te at 2.63 Å
Cu ×2 at 0.5000 0.5000 0.5000; neighbours 4 Te at 2.61 Å
Te ×8 at 0.7516 0.2484 0.8864; neighbours 1 Cu at 2.61 Å, 1 Ga at 2.63 Å, 2 Cd at 2.78 Å
Volume 242.1 Å³ per formula unit, formation energy -81 kcal/mol
Same arrangement of atoms: CuInFe2Se4, AgZn2GaSe4, Zn2CuInS4, MnAg2GeTe4

---

### CdCu2GeSe4
Space group Pc (No. 7), 16 atoms in the conventional cell
Cell: a = 6.596 Å, b = 6.945 Å, c = 10.327 Å, β = 129.67 °
Cd ×2 at 0.2296 0.3281 0.2461; neighbours 4 Se at 2.61–2.63 Å
Cu ×2 at 0.7398 0.3269 0.7537; neighbours 4 Se at 2.40–2.42 Å
Cu ×2 at 0.4777 0.8471 0.5009; neighbours 4 Se at 2.41–2.46 Å
Ge ×2 at 0.9774 0.1698 0.4993; neighbours 4 Se at 2.36–2.38 Å
Se ×2 at 0.0983 0.3149 0.7483; neighbours 1 Ge at 2.38 Å, 2 Cu at 2.40–2.45 Å, 1 Cd at 2.63 Å
Se ×2 at 0.6333 0.3390 0.2518; neighbours 1 Ge at 2.38 Å, 2 Cu at 2.42–2.46 Å, 1 Cd at 2.63 Å
Se ×2 at 0.3524 0.1668 0.5158; neighbours 1 Ge at 2.37 Å, 2 Cu at 2.41 Å, 1 Cd at 2.61 Å
Se ×2 at 0.8275 0.8549 0.4841; neighbours 1 Ge at 2.36 Å, 2 Cu at 2.41 Å, 1 Cd at 2.61 Å
Volume 182.0 Å³ per formula unit, formation energy -85 kcal/mol